Relaxed crystal structures (calculated, from a machine-learned potential, ±3 kJ/mol per atom)

### CsYMo2O8
Space group Pccm (No. 49), 24 atoms in the conventional cell
Cell: a = 5.034 Å, b = 9.404 Å, c = 7.931 Å
Cs ×2 at 0.0000 0.5000 0.2500
Y ×2 at 0.0000 0.0000 0.2500
Mo ×4 at 0.5244 0.1946 0.5000
O ×8 at 0.2599 0.1897 0.1770
O ×4 at 0.2527 0.0624 0.5000
O ×4 at 0.3838 0.3606 0.5000
Volume 187.7 Å³ per formula unit, formation energy -2997 kJ/mol

### Cs8ZrMo6O24
Space group C2/m (No. 12), 78 atoms in the conventional cell
Cell: a = 10.239 Å, b = 19.253 Å, c = 8.257 Å, β = 108.37 °
Cs ×4 at 0.2935 0.5000 0.8513
Cs ×4 at 0.0000 0.6640 0.0000
Cs ×8 at 0.8085 0.6724 0.3902
Zr ×2 at 0.5000 0.5000 0.5000
Mo ×8 at 0.8997 0.8451 0.2159
Mo ×4 at 0.1172 0.5000 0.2955
O ×8 at 0.9890 0.9253 0.3120
O ×8 at 0.0102 0.7737 0.2744
O ×8 at 0.7640 0.8289 0.2945
O ×8 at 0.8322 0.8527 0.9936
O ×8 at 0.5200 0.9269 0.3108
O ×4 at 0.7871 0.0000 0.4633
O ×4 at 0.1470 0.5000 0.0998
Volume 772.4 Å³ per formula unit, formation energy -8792 kJ/mol

### Cs2Mo15S19
Space group C2/c (No. 15), 144 atoms in the conventional cell
Cell: a = 16.272 Å, b = 9.493 Å, c = 19.578 Å, β = 106.43 °
Cs ×8 at 0.3645 0.2525 0.3396
Mo ×8 at 0.0422 0.3282 0.1292
Mo ×8 at 0.3442 0.8402 0.5591
Mo ×8 at 0.8796 0.6615 0.6291
Mo ×8 at 0.9181 0.8298 0.7501
Mo ×8 at 0.2192 0.0818 0.9380
Mo ×8 at 0.0448 0.0887 0.3720
Mo ×4 at 0.0000 0.4147 0.2500
Mo ×8 at 0.1841 0.8176 0.5611
S ×8 at 0.8490 0.5986 0.7500
S ×8 at 0.1886 0.1176 0.3581
S ×8 at 0.8926 0.9076 0.8581
S ×8 at 0.6268 0.9242 0.0501
S ×8 at 0.9255 0.7475 0.5299
S ×8 at 0.9236 0.1215 0.5488
S ×8 at 0.5296 0.9518 0.8589
S ×8 at 0.3009 0.2573 0.1595
S ×8 at 0.7516 0.0479 0.9512
S ×4 at 0.0000 0.0477 0.7500
Volume 725.2 Å³ per formula unit, formation energy -2890 kJ/mol

### Cs5Mo21Se23
Space group P6_3/m (No. 176), 98 atoms in the conventional cell
Cell: a = 9.601 Å, c = 29.812 Å
Cs ×4 at 0.3333 0.6667 0.8324
Cs ×2 at 0.0000 0.0000 0.2500
Cs ×4 at 0.0000 0.0000 0.5946
Mo ×6 at 0.6883 0.1860 0.7500
Mo ×12 at 0.6458 0.4820 0.6748
Mo ×12 at 0.4799 0.8334 0.4760
Mo ×12 at 0.3154 0.8170 0.3994
Se ×12 at 0.0435 0.3362 0.0297
Se ×12 at 0.6299 0.6245 0.5990
Se ×6 at 0.6227 0.0019 0.2500
Se ×12 at 0.0430 0.3325 0.3245
Se ×4 at 0.3333 0.6667 0.5434
Volume 1189.9 Å³ per formula unit, formation energy -3618 kJ/mol

Relaxed crystal structures (±1.2 kcal/mol per atom)

### CsMo6Te7
Space group R-3 (No. 148), 84 atoms in the conventional cell
Cell: a = 10.187 Å, c = 25.421 Å
Cs ×6 at 0.6667 0.3333 0.9570; neighbours 10 Te at 3.74–3.99 Å, 3 Mo at 4.54 Å
Te ×18 at 0.3711 0.0015 0.7965; neighbours 4 Mo at 2.76–2.84 Å, 1 Cs at 3.90 Å
Te ×18 at 0.2981 0.9684 0.9529; neighbours 4 Mo at 2.76–2.85 Å, 2 Cs at 3.74–3.99 Å
Te ×6 at 0.0000 0.0000 0.7760; neighbours 3 Mo at 2.71 Å, 1 Cs at 3.87 Å
Mo ×18 at 0.1397 0.9815 0.8642; neighbours 5 Mo at 2.64–3.68 Å, 5 Te at 2.71–2.84 Å
Mo ×18 at 0.1581 0.1448 0.9558; neighbours 7 Mo at 2.68–3.82 Å, 4 Te at 2.76–2.85 Å, 1 Cs at 4.54 Å
Volume 380.8 Å³ per formula unit, formation energy -144 kcal/mol

### Cs3Mo15Te17
Space group P6_3/m (No. 176), 70 atoms in the conventional cell
Cell: a = 10.171 Å, c = 21.546 Å
Cs ×4 at 0.0000 0.0000 0.3606; neighbours 9 Te at 3.75–3.97 Å, 3 Mo at 4.52 Å, 2 Cs at 4.77–6.01 Å
Cs ×2 at 0.6667 0.3333 0.7500; neighbours 11 Te at 3.78–3.98 Å, 3 Mo at 4.51 Å
Te ×12 at 0.6319 0.0015 0.1425; neighbours 4 Mo at 2.77–2.86 Å, 2 Cs at 3.75–3.98 Å
Te ×12 at 0.9635 0.2951 0.4570; neighbours 4 Mo at 2.75–2.84 Å, 1 Cs at 3.82 Å
Te ×6 at 0.7070 0.6708 0.2500; neighbours 4 Mo at 2.80–2.85 Å, 3 Cs at 3.78–3.97 Å
Te ×4 at 0.3333 0.6667 0.0668; neighbours 3 Mo at 2.71 Å, 1 Cs at 3.95 Å
Mo ×12 at 0.5080 0.1897 0.1439; neighbours 8 Mo at 2.67–3.84 Å, 4 Te at 2.75–2.85 Å, 1 Cs at 4.52 Å
Mo ×6 at 0.8258 0.4747 0.2500; neighbours 8 Mo at 2.66–3.84 Å, 4 Te at 2.80–2.86 Å, 1 Cs at 4.51 Å
Mo ×12 at 0.8253 0.4734 0.0373; neighbours 6 Mo at 2.65–3.83 Å, 5 Te at 2.71–2.84 Å
Volume 965.1 Å³ per formula unit, formation energy -384 kcal/mol

### Cs2Mo9Te10
Space group R-3 (No. 148), 126 atoms in the conventional cell
Cell: a = 10.155 Å, c = 39.236 Å
Cs ×6 at 0.0000 0.0000 0.3009; neighbours 10 Te at 3.79–3.97 Å, 3 Mo at 4.51 Å, 1 Cs at 4.79 Å
Cs ×6 at 0.3333 0.6667 0.0898; neighbours 9 Te at 3.75–3.97 Å, 3 Mo at 4.51 Å, 2 Cs at 4.79–6.03 Å
Te ×6 at 0.0000 0.0000 0.2032; neighbours 3 Mo at 2.71 Å, 1 Cs at 3.84 Å
Te ×18 at 0.2968 0.3356 0.1429; neighbours 4 Mo at 2.76–2.85 Å, 1 Cs at 3.81 Å
Te ×18 at 0.7028 0.6680 0.0884; neighbours 4 Mo at 2.77–2.85 Å, 2 Cs at 3.75–3.91 Å
Te ×18 at 0.3702 0.9947 0.3046; neighbours 4 Mo at 2.80–2.86 Å, 3 Cs at 3.79–3.97 Å
Mo ×18 at 0.8263 0.3487 0.2461; neighbours 8 Mo at 2.68–3.84 Å, 4 Te at 2.76–2.86 Å, 1 Cs at 4.51 Å
Mo ×18 at 0.8601 0.8416 0.1462; neighbours 6 Mo at 2.64–3.84 Å, 5 Te at 2.71–2.85 Å
Mo ×18 at 0.9814 0.1408 0.0297; neighbours 8 Mo at 2.66–3.85 Å, 4 Te at 2.80–2.86 Å, 1 Cs at 4.51 Å
Volume 584.0 Å³ per formula unit, formation energy -240 kcal/mol

### Cs3Mo12Te13
Space group R-3 (No. 148), 168 atoms in the conventional cell
Cell: a = 10.131 Å, c = 53.002 Å
Cs ×6 at 0.6667 0.3333 0.5989; neighbours 10 Te at 3.79–3.96 Å, 3 Mo at 4.49 Å, 1 Cs at 4.74 Å
Cs ×6 at 0.0000 0.0000 0.3550; neighbours 9 Te at 3.81–3.88 Å, 3 Mo at 4.48 Å, 2 Cs at 4.70–4.74 Å
Cs ×6 at 0.0000 0.0000 0.4436; neighbours 9 Te at 3.74–3.97 Å, 3 Mo at 4.49 Å, 2 Cs at 4.70–5.98 Å
Te ×18 at 0.3304 0.2942 0.4824; neighbours 4 Mo at 2.75–2.85 Å, 1 Cs at 3.79 Å
Te ×18 at 0.6311 0.6308 0.4418; neighbours 4 Mo at 2.77–2.85 Å, 2 Cs at 3.74–3.87 Å
Te ×18 at 0.3267 0.2896 0.3978; neighbours 4 Mo at 2.80–2.86 Å, 3 Cs at 3.79–3.97 Å
Te ×18 at 0.6207 0.6282 0.3550; neighbours 4 Mo at 2.81–2.86 Å, 3 Cs at 3.81–3.96 Å
Te ×6 at 0.6667 0.3333 0.5268; neighbours 3 Mo at 2.70 Å, 1 Cs at 3.82 Å
Mo ×18 at 0.6482 0.4735 0.4846; neighbours 6 Mo at 2.64–3.84 Å, 5 Te at 2.70–2.85 Å
Mo ×18 at 0.5066 0.3175 0.4412; neighbours 8 Mo at 2.68–3.84 Å, 4 Te at 2.75–2.86 Å, 1 Cs at 4.49 Å
Mo ×18 at 0.6471 0.4739 0.3984; neighbours 8 Mo at 2.66–3.84 Å, 4 Te at 2.80–2.86 Å, 1 Cs at 4.49 Å
Mo ×18 at 0.5058 0.3123 0.3547; neighbours 8 Mo at 2.66–3.84 Å, 4 Te at 2.81–2.85 Å, 1 Cs at 4.48 Å
Volume 785.2 Å³ per formula unit, formation energy -336 kcal/mol

### CsN2
Space group P2_1 (No. 4), 12 atoms in the conventional cell
Cell: a = 4.076 Å, b = 7.897 Å, c = 9.683 Å, β = 93.21 °
Cs ×2 at 0.5035 0.6664 0.1256; neighbours 11 N at 2.94–4.10 Å
Cs ×2 at 0.3999 0.2724 0.4599; neighbours 9 N at 2.97–4.11 Å
N ×2 at 0.0605 0.5039 0.8122; neighbours 2 N at 1.18 Å, 6 Cs at 3.24–4.11 Å
N ×2 at 0.8458 0.0219 0.2998; neighbours 1 N at 1.18 Å, 4 Cs at 3.15–3.52 Å
N ×2 at 0.0289 0.9831 0.0749; neighbours 1 N at 1.18 Å, 4 Cs at 3.15–3.35 Å
N ×2 at 0.9792 0.5528 0.3460; neighbours 6 Cs at 2.94–3.52 Å
Volume 77.8 Å³ per formula unit, formation energy 31 kcal/mol

### CsN3
Space group I4/mcm (No. 140), 16 atoms in the conventional cell
Cell: a = 6.460 Å, c = 7.976 Å
Cs ×4 at 0.0000 0.0000 0.2500; neighbours 16 N at 3.23–3.80 Å
N ×8 at 0.1292 0.6292 0.0000; neighbours 1 N at 1.18 Å, 4 Cs at 3.23 Å
N ×4 at 0.5000 0.0000 0.5000; neighbours 2 N at 1.18 Å, 8 Cs at 3.80 Å
Volume 83.2 Å³ per formula unit, formation energy -4 kcal/mol

### CsN3
Space group P4/mmm (No. 123), 4 atoms in the conventional cell
Cell: a = 3.942 Å, c = 5.633 Å
Cs ×1 at 0.0000 0.0000 0.5000; neighbours 16 N at 3.23–3.96 Å
N ×1 at 0.5000 0.5000 0.0000; neighbours 2 N at 1.18 Å, 8 Cs at 3.96 Å
N ×2 at 0.5000 0.5000 0.7904; neighbours 1 N at 1.18 Å, 4 Cs at 3.23 Å
Volume 87.5 Å³ per formula unit, formation energy -2 kcal/mol

### Cs5NaW4N10
Space group I-4 (No. 82), 80 atoms in the conventional cell
Cell: a = 13.903 Å, c = 8.602 Å
Cs ×8 at 0.5982 0.1826 0.5272; neighbours 10 N at 3.17–4.11 Å
Cs ×8 at 0.8090 0.0989 0.7864; neighbours 11 N at 3.12–4.10 Å
Cs ×2 at 0.5000 0.0000 0.2500; neighbours 12 N at 3.25–4.04 Å
Cs ×2 at 0.5000 0.5000 0.0000; neighbours 12 N at 3.29–3.89 Å
Na ×2 at 0.5000 0.5000 0.5000; neighbours 4 N at 2.32 Å
Na ×2 at 0.5000 0.0000 0.7500; neighbours 4 N at 2.33 Å
W ×8 at 0.2058 0.8978 0.2565; neighbours 4 N at 1.76–1.92 Å
W ×8 at 0.6046 0.2115 0.0150; neighbours 4 N at 1.76–1.91 Å
N ×8 at 0.1045 0.9003 0.1345; neighbours 1 W at 1.76 Å, 1 Na at 2.32 Å, 5 Cs at 3.17–4.10 Å
N ×8 at 0.5373 0.1414 0.8834; neighbours 1 W at 1.76 Å, 1 Na at 2.33 Å, 6 Cs at 3.21–3.97 Å
N ×8 at 0.3170 0.8730 0.1360; neighbours 2 W at 1.89–1.91 Å, 5 Cs at 3.25–4.03 Å
N ×8 at 0.6859 0.2992 0.9068; neighbours 2 W at 1.90 Å, 5 Cs at 3.19–3.89 Å
N ×8 at 0.5216 0.2826 0.1462; neighbours 2 W at 1.89–1.92 Å, 6 Cs at 3.12–4.11 Å
Volume 415.7 Å³ per formula unit, formation energy -218 kcal/mol